Relaxed crystal structure (calculated, ±0.05 eV per atom)

LiBH4
Space group Pnma (No. 62), 24 atoms in the conventional cell
Cell: a = 8.689 Å, b = 4.338 Å, c = 5.242 Å
Li ×4 at 0.3560 0.2500 0.9374
B ×4 at 0.8789 0.7500 0.3140
H ×8 at 0.8021 0.9793 0.2695
H ×4 at 0.9906 0.7500 0.1751
H ×4 at 0.9137 0.7500 0.5400
Volume 49.4 Å³ per formula unit, formation energy -2.21 eV per formula unit

* * *

Relaxed crystal structures

### Li2Cu2Cr3O12
Space group Pbcn (No. 60), 76 atoms in the conventional cell
Cell: a = 13.278 Å, b = 8.884 Å, c = 8.693 Å
Li ×8 at 0.3079 0.7375 0.7809; neighbours 4 O at 1.91–2.01 Å
Cr ×4 at 0.5000 0.9682 0.7500; neighbours 4 O at 1.62–1.67 Å
Cr ×8 at 0.3571 0.5924 0.1179; neighbours 4 O at 1.60–1.69 Å
Cu ×8 at 0.3859 0.7504 0.4766; neighbours 6 O at 1.94–2.39 Å
O ×8 at 0.4722 0.6309 0.0787; neighbours 1 Cr at 1.60 Å, 1 Cu at 2.22 Å
O ×8 at 0.4420 0.0726 0.8751; neighbours 1 Cr at 1.62 Å, 1 Cu at 1.95 Å
O ×8 at 0.4125 0.8584 0.6689; neighbours 1 Cr at 1.67 Å, 1 Cu at 1.96 Å, 1 Li at 2.01 Å
O ×8 at 0.3393 0.5955 0.6175; neighbours 1 Cr at 1.69 Å, 1 Cu at 1.94 Å, 1 Li at 1.95 Å
O ×8 at 0.3249 0.6641 0.2899; neighbours 1 Cr at 1.68 Å, 1 Cu at 1.97 Å, 1 Li at 1.97 Å
O ×8 at 0.2854 0.6663 0.9853; neighbours 1 Cr at 1.63 Å, 1 Li at 1.91 Å, 1 Cu at 2.39 Å
Volume 256.4 Å³ per formula unit, formation energy -30.19 eV per formula unit

---

### Li6PS5I
Space group Cc (No. 9), 52 atoms in the conventional cell
Cell: a = 12.376 Å, b = 7.161 Å, c = 12.164 Å, β = 109.38 °
Li ×4 at 0.9836 0.0626 0.6499; neighbours 3 S at 2.34–2.45 Å, 1 I at 2.96 Å
Li ×4 at 0.9820 0.5474 0.1466; neighbours 3 S at 2.33–2.45 Å, 1 I at 2.94 Å
Li ×4 at 0.7895 0.4902 0.8817; neighbours 3 S at 2.33–2.42 Å, 1 I at 3.03 Å
Li ×4 at 0.2080 0.7497 0.5537; neighbours 3 S at 2.36–2.49 Å, 1 I at 2.90 Å
Li ×4 at 0.9937 0.6830 0.8916; neighbours 3 S at 2.32–2.44 Å, 1 I at 3.01 Å
Li ×4 at 0.3128 0.4881 0.3830; neighbours 3 S at 2.34–2.47 Å, 1 I at 2.92 Å
P ×4 at 0.2465 0.7453 0.1212; neighbours 4 S at 2.04 Å
S ×4 at 0.6864 0.5185 0.6751; neighbours 1 P at 2.04 Å, 3 Li at 2.42–2.49 Å
S ×4 at 0.1875 0.5121 0.1794; neighbours 1 P at 2.04 Å, 3 Li at 2.45–2.48 Å
S ×4 at 0.1937 0.7404 0.9433; neighbours 1 P at 2.04 Å, 3 Li at 2.38–2.47 Å
S ×4 at 0.8733 0.7448 0.9985; neighbours 6 Li at 2.32–2.36 Å
S ×4 at 0.9218 0.7568 0.6838; neighbours 1 P at 2.05 Å, 3 Li at 2.39–2.44 Å
I ×4 at 0.9912 0.2654 0.8647; neighbours 6 Li at 2.90–3.03 Å
Volume 254.2 Å³ per formula unit, formation energy -16.38 eV per formula unit

---

### NaMnO2
Space group I4_1/amd (No. 141), 16 atoms in the conventional cell, origin choice 2
Cell: a = 4.383 Å, c = 8.556 Å
Na ×4 at 0.5000 0.2500 0.1250; neighbours 6 O at 2.21–2.40 Å
Mn ×4 at 0.0000 0.2500 0.8750; neighbours 6 O at 1.88–2.21 Å
O ×8 at 0.0000 0.2500 0.0944; neighbours 3 Mn at 1.88–2.21 Å, 3 Na at 2.21–2.40 Å
Volume 41.1 Å³ per formula unit, formation energy -7.78 eV per formula unit
Same arrangement of atoms: AgInSe2, LiZnO2, MgHfN2, Ta2CN

---

### Sb11S18
Space group P1 (No. 1), 29 atoms in the conventional cell
Cell: a = 6.666 Å, b = 8.006 Å, c = 15.048 Å, α = 76.47 °, β = 80.64 °, γ = 72.65 °
Sb ×1 at 0.2706 0.2097 0.9267; neighbours 3 S at 2.45–2.51 Å
Sb ×1 at 0.1503 0.8294 0.2048; neighbours 3 S at 2.47–2.52 Å
Sb ×1 at 0.4991 0.6512 0.6138; neighbours 3 S at 2.44–2.56 Å
Sb ×1 at 0.4985 0.8816 0.3846; neighbours 3 S at 2.46–2.63 Å
Sb ×1 at 0.2424 0.6885 0.9284; neighbours 3 S at 2.44–2.57 Å
Sb ×1 at 0.7057 0.2652 0.0717; neighbours 3 S at 2.49–2.55 Å
Sb ×1 at 0.1247 0.3754 0.1925; neighbours 4 S at 2.46–2.85 Å
Sb ×1 at 0.6355 0.1060 0.5804; neighbours 4 S at 2.33–2.40 Å
Sb ×1 at 0.4888 0.3974 0.3747; neighbours 4 S at 2.51–2.73 Å
Sb ×1 at 0.9043 0.1111 0.7947; neighbours 3 S at 2.47–2.50 Å
Sb ×1 at 0.6891 0.8024 0.0589; neighbours 6 S at 2.54–2.86 Å
S ×1 at 0.9588 0.9995 0.0104; neighbours 2 Sb at 2.55–2.64 Å
S ×1 at 0.1804 0.2709 0.7686; neighbours 2 Sb at 2.45–2.47 Å
S ×1 at 0.5031 0.4178 0.8801; neighbours 2 Sb at 2.51 Å
S ×1 at 0.2117 0.7273 0.3688; neighbours 3 Sb at 2.47–2.73 Å
S ×1 at 0.7279 0.6070 0.4708; neighbours 2 Sb at 2.46–2.48 Å
S ×1 at 0.9411 0.5413 0.9935; neighbours 2 Sb at 2.55–2.57 Å
S ×1 at 0.1258 0.8108 0.7749; neighbours 2 Sb at 2.44–2.47 Å
S ×1 at 0.2820 0.9271 0.5302; neighbours 2 Sb at 2.44–2.46 Å
S ×1 at 0.6744 0.8305 0.6822; neighbours 2 Sb at 2.34–2.56 Å
S ×1 at 0.4455 0.0876 0.1316; neighbours 3 Sb at 2.49–2.85 Å
S ×1 at 0.5378 0.9272 0.9049; neighbours 2 Sb at 2.48–2.54 Å
S ×1 at 0.2003 0.2713 0.3541; neighbours 2 Sb at 2.46–2.51 Å
S ×1 at 0.7686 0.0767 0.4300; neighbours 2 Sb at 2.33–2.72 Å
S ×1 at 0.8524 0.2026 0.2240; neighbours 2 Sb at 2.52 Å
S ×1 at 0.3366 0.3553 0.5420; neighbours 2 Sb at 2.40–2.54 Å
S ×1 at 0.8669 0.2377 0.6278; neighbours 2 Sb at 2.38–2.50 Å
S ×1 at 0.4320 0.5922 0.1363; neighbours 2 Sb at 2.52–2.70 Å
S ×1 at 0.8687 0.6725 0.2306; neighbours 3 Sb at 2.49–2.86 Å
Volume 741.5 Å³ per formula unit, formation energy -5.78 eV per formula unit

---

### Ho2Fe17N3
Space group P6_3/mmc (No. 194), 44 atoms in the conventional cell
Cell: a = 8.609 Å, c = 8.402 Å
Ho ×2 at 0.3333 0.6667 0.2500; neighbours 3 N at 2.53 Å, 20 Fe at 3.00–3.25 Å
Ho ×2 at 0.0000 0.0000 0.2500; neighbours 3 N at 2.44 Å, 6 Fe at 3.08 Å
Fe ×12 at 0.3821 0.0534 0.2500; neighbours 1 N at 1.87 Å, 10 Fe at 2.37–2.71 Å, 2 Ho at 3.08–3.14 Å
Fe ×4 at 0.3333 0.6667 0.6076; neighbours 13 Fe at 2.39–2.71 Å, 1 Ho at 3.00 Å
Fe ×12 at 0.1688 0.3376 0.0211; neighbours 1 N at 1.93 Å, 9 Fe at 2.48–2.69 Å, 1 Ho at 3.12 Å
Fe ×6 at 0.5000 0.0000 0.0000; neighbours 10 Fe at 2.47–2.64 Å, 2 Ho at 3.25 Å
N ×6 at 0.1637 0.3274 0.2500; neighbours 4 Fe at 1.87–1.93 Å, 2 Ho at 2.44–2.53 Å
Volume 269.6 Å³ per formula unit, formation energy -4.66 eV per formula unit
Same arrangement of atoms: Co17Ce2H3, Y2Fe17N3, Dy2Fe17N3

---

### Cu2AlO4
Space group C2/c (No. 15), 28 atoms in the conventional cell
Cell: a = 6.807 Å, b = 9.910 Å, c = 5.144 Å, β = 131.14 °
Al ×4 at 0.5000 0.8258 0.7500; neighbours 6 O at 1.89–2.00 Å
Cu ×4 at 0.7500 0.7500 0.5000; neighbours 4 O at 1.82–1.84 Å
Cu ×4 at 0.5000 0.5000 0.5000; neighbours 4 O at 1.90–2.00 Å
O ×8 at 0.1901 0.8302 0.2599; neighbours 2 Cu at 1.82–2.00 Å, 2 Al at 1.95–2.00 Å
O ×8 at 0.8074 0.5959 0.3575; neighbours 2 Cu at 1.84–1.90 Å, 1 Al at 1.89 Å
Volume 65.3 Å³ per formula unit, formation energy -10.52 eV per formula unit

---

### Cu5As2O12
Space group P-1 (No. 2), 19 atoms in the conventional cell
Cell: a = 5.916 Å, b = 6.014 Å, c = 7.014 Å, α = 111.59 °, β = 97.19 °, γ = 106.02 °
Cu ×1 at 0.0000 0.0000 0.0000; neighbours 6 O at 1.88–2.34 Å
Cu ×2 at 0.3241 0.9981 0.3433; neighbours 6 O at 1.83–2.43 Å
Cu ×2 at 0.3312 0.4984 0.3180; neighbours 6 O at 1.83–2.40 Å
As ×2 at 0.1819 0.4632 0.8116; neighbours 4 O at 1.64–1.72 Å
O ×2 at 0.6817 0.8295 0.8260; neighbours 3 Cu at 1.83–1.88 Å
O ×2 at 0.9888 0.8368 0.2193; neighbours 1 As at 1.72 Å, 2 Cu at 1.88–2.11 Å
O ×2 at 0.0043 0.6180 0.7460; neighbours 1 As at 1.71 Å, 2 Cu at 1.85–2.34 Å
O ×2 at 0.3526 0.8235 0.5056; neighbours 3 Cu at 1.83–1.87 Å
O ×2 at 0.3350 0.3958 0.6176; neighbours 1 As at 1.71 Å, 3 Cu at 1.84–2.43 Å
O ×2 at 0.6550 0.3613 0.9428; neighbours 1 As at 1.64 Å, 2 Cu at 2.28–2.39 Å
Volume 215.7 Å³ per formula unit, formation energy -16.46 eV per formula unit

---

### NbO3
Space group P4mm (No. 99), 4 atoms in the conventional cell
Cell: a = 3.918 Å, c = 3.927 Å
Nb ×1 at 0.5000 0.5000 0.9883; neighbours 6 O at 1.91–2.02 Å
O ×2 at 0.0000 0.5000 0.0067; neighbours 2 Nb at 1.96 Å
O ×1 at 0.5000 0.5000 0.5023; neighbours 2 Nb at 1.91–2.02 Å
Volume 60.3 Å³ per formula unit, formation energy -8.24 eV per formula unit